# Relaxed crystal structures (computed, from a machine-learned potential, ±1.2 kcal/mol per atom)

Mg6NbV
Space group Amm2 (No. 38), 16 atoms in the conventional cell
Cell: a = 4.941 Å, b = 5.943 Å, c = 10.972 Å
Mg ×4 at 0.5000 0.2505 0.4227
Mg ×4 at 0.0000 0.7474 0.0857
Mg ×2 at 0.0000 0.0000 0.3182
Mg ×2 at 0.0000 0.5000 0.3222
Nb ×2 at 0.5000 0.5000 0.1734
V ×2 at 0.5000 0.0000 0.1694
Volume 161.1 Å³ per formula unit, formation energy 54 kcal/mol

Mg14NbV
Space group Amm2 (No. 38), 32 atoms in the conventional cell
Cell: a = 10.069 Å, b = 6.144 Å, c = 11.012 Å
Mg ×2 at 0.0000 0.5000 0.6669
Mg ×2 at 0.0000 0.0000 0.6669
Mg ×4 at 0.5000 0.7483 0.4207
Mg ×4 at 0.0000 0.7507 0.4180
Mg ×8 at 0.2617 0.7519 0.5854
Mg ×4 at 0.2580 0.0000 0.3267
Mg ×4 at 0.2553 0.5000 0.3274
Nb ×2 at 0.5000 0.0000 0.6726
V ×2 at 0.5000 0.5000 0.6702
Volume 340.6 Å³ per formula unit, formation energy 51 kcal/mol

Mg14NbV
Space group P-6m2 (No. 187), 16 atoms in the conventional cell
Cell: a = 6.281 Å, c = 9.983 Å
Mg ×3 at 0.0015 0.5007 0.0000
Mg ×3 at 0.0039 0.5019 0.5000
Mg ×6 at 0.1592 0.8408 0.2512
Mg ×2 at 0.6667 0.3333 0.2523
Nb ×1 at 0.0000 0.0000 0.5000
V ×1 at 0.0000 0.0000 0.0000
Volume 341.1 Å³ per formula unit, formation energy 58 kcal/mol
Same arrangement of atoms: Mg14MnFe, Mg14NiSn, Mg14YAl, Mg14CrMn

Mg14NbW
Space group P-6m2 (No. 187), 16 atoms in the conventional cell
Cell: a = 6.233 Å, c = 9.880 Å
Mg ×3 at 0.6726 0.8363 0.0000
Mg ×3 at 0.6666 0.8333 0.5000
Mg ×6 at 0.8238 0.1762 0.2543
Mg ×2 at 0.3333 0.6667 0.2447
Nb ×1 at 0.6667 0.3333 0.0000
W ×1 at 0.6667 0.3333 0.5000
Volume 332.4 Å³ per formula unit, formation energy 87 kcal/mol
Same arrangement of atoms: Mg14LaHf, SrMg14Ni, Mg14WSn, Mg14MoCo

Mg6NbW
Space group Amm2 (No. 38), 16 atoms in the conventional cell
Cell: a = 4.960 Å, b = 5.739 Å, c = 10.962 Å
Mg ×4 at 0.0000 0.2499 0.4245
Mg ×4 at 0.5000 0.7471 0.0859
Mg ×2 at 0.5000 0.0000 0.3192
Mg ×2 at 0.5000 0.5000 0.3139
Nb ×2 at 0.0000 0.0000 0.1738
W ×2 at 0.0000 0.5000 0.1731
Volume 156.0 Å³ per formula unit, formation energy 73 kcal/mol

Mg6NbW
Space group Amm2 (No. 38), 16 atoms in the conventional cell
Cell: a = 4.802 Å, b = 5.981 Å, c = 10.936 Å
Mg ×4 at 0.0000 0.2607 0.0760
Mg ×2 at 0.0000 0.0000 0.3310
Mg ×4 at 0.5000 0.7418 0.4241
Mg ×2 at 0.5000 0.0000 0.1706
Nb ×2 at 0.0000 0.5000 0.3112
W ×2 at 0.5000 0.5000 0.1869
Volume 157.0 Å³ per formula unit, formation energy 57 kcal/mol

Mg14YNb
Space group Amm2 (No. 38), 32 atoms in the conventional cell
Cell: a = 10.278 Å, b = 6.266 Å, c = 11.326 Å
Y ×2 at 0.5000 0.5000 0.6760
Mg ×2 at 0.0000 0.5000 0.6661
Mg ×2 at 0.0000 0.0000 0.6683
Mg ×4 at 0.5000 0.7518 0.4246
Mg ×4 at 0.0000 0.7469 0.4180
Mg ×8 at 0.2518 0.7563 0.5821
Mg ×4 at 0.2414 0.0000 0.3331
Mg ×4 at 0.2633 0.5000 0.3235
Nb ×2 at 0.5000 0.0000 0.6632
Volume 364.7 Å³ per formula unit, formation energy 30 kcal/mol

Mg6YNb
Space group P4/mmm (No. 123), 8 atoms in the conventional cell
Cell: a = 6.316 Å, c = 4.453 Å
Y ×1 at 0.5000 0.5000 0.5000
Mg ×2 at 0.0000 0.5000 0.5000
Mg ×4 at 0.2338 0.2338 0.0000
Nb ×1 at 0.0000 0.0000 0.5000
Volume 177.7 Å³ per formula unit, formation energy 17 kcal/mol
Same arrangement of atoms: LiMg6Hf, CaMg6Mo, CaMg6W, SrCaMg6